## Relaxed crystal structure (computed, ±0.7 kcal/mol per atom)

Li7Co2O6
Space group P1 (No. 1), 15 atoms in the conventional cell
Cell: a = 5.176 Å, b = 5.470 Å, c = 6.844 Å, α = 108.02 °, β = 92.37 °, γ = 117.34 °
Li ×1 at 0.4229 0.6444 0.0830; neighbours 4 O at 1.90–2.04 Å
Li ×1 at 0.6205 0.2792 0.1749; neighbours 3 O at 1.87–1.93 Å
Li ×1 at 0.0800 0.7811 0.2761; neighbours 4 O at 1.99–2.04 Å
Li ×1 at 0.2199 0.4889 0.3963; neighbours 4 O at 1.94–2.22 Å
Li ×1 at 0.3640 0.7695 0.7791; neighbours 4 O at 1.95–2.03 Å
Li ×1 at 0.3598 0.2748 0.6842; neighbours 3 O at 1.81–1.88 Å
Li ×1 at 0.9221 0.4987 0.8825; neighbours 4 O at 1.95–2.06 Å
Co ×1 at 0.7221 0.9927 0.5022; neighbours 3 O at 1.76–1.78 Å
Co ×1 at 0.9686 0.0089 0.9997; neighbours 3 O at 1.82–1.90 Å
O ×1 at 0.2692 0.9143 0.0487; neighbours 5 Li at 1.87–2.04 Å, 1 Co at 1.90 Å
O ×1 at 0.0083 0.3748 0.1140; neighbours 1 Co at 1.82 Å, 5 Li at 1.93–2.04 Å
O ×1 at 0.6673 0.6567 0.3194; neighbours 1 Co at 1.76 Å, 4 Li at 1.89–2.22 Å
O ×1 at 0.3648 0.9242 0.5525; neighbours 1 Co at 1.78 Å, 4 Li at 1.86–2.04 Å
O ×1 at 0.0500 0.3417 0.6112; neighbours 1 Co at 1.77 Å, 4 Li at 1.88–2.06 Å
O ×1 at 0.6406 0.6388 0.8665; neighbours 4 Li at 1.81–2.01 Å, 1 Co at 1.84 Å
Volume 159.8 Å³ per formula unit, formation energy -605 kcal/mol